Relaxed crystal structure (computed, from a machine-learned potential, ±0.7 kcal/mol per atom)

Ba9La5I33
Space group P-1 (No. 2), 94 atoms in the conventional cell
Cell: a = 12.885 Å, b = 12.932 Å, c = 24.650 Å, α = 99.88 °, β = 99.78 °, γ = 108.78 °
Ba ×2 at 0.9227 0.2523 0.9272; neighbours 10 I at 3.58–3.80 Å
Ba ×2 at 0.3215 0.0944 0.9620; neighbours 10 I at 3.55–4.06 Å
Ba ×2 at 0.4749 0.0318 0.1936; neighbours 9 I at 3.39–3.83 Å
Ba ×2 at 0.8685 0.2667 0.3411; neighbours 10 I at 3.45–3.78 Å
Ba ×2 at 0.2797 0.0836 0.3615; neighbours 9 I at 3.42–3.88 Å
Ba ×2 at 0.6779 0.4052 0.5408; neighbours 10 I at 3.49–3.93 Å
Ba ×2 at 0.0794 0.2402 0.5618; neighbours 10 I at 3.47–3.95 Å
Ba ×2 at 0.7609 0.3582 0.1225; neighbours 8 I at 3.35–4.55 Å
Ba ×2 at 0.1369 0.2357 0.1591; neighbours 10 I at 3.46–4.25 Å
La ×2 at 0.3779 0.0428 0.5847; neighbours 9 I at 3.21–3.53 Å
La ×2 at 0.1750 0.1327 0.7600; neighbours 9 I at 3.21–3.67 Å
La ×2 at 0.8630 0.3533 0.7329; neighbours 8 I at 3.23–3.32 Å
La ×2 at 0.6273 0.4559 0.9277; neighbours 8 I at 3.19–3.38 Å
La ×2 at 0.4640 0.5345 0.6842; neighbours 8 I at 3.19–3.34 Å
I ×2 at 0.7691 0.1296 0.7802; neighbours 1 La at 3.25 Å, 3 Ba at 3.40–3.88 Å
I ×2 at 0.9556 0.1593 0.6748; neighbours 2 La at 3.32–3.37 Å, 2 Ba at 3.44–3.58 Å
I ×2 at 0.6209 0.2036 0.9181; neighbours 1 La at 3.20 Å, 3 Ba at 3.45–4.06 Å
I ×2 at 0.7470 0.0583 0.1980; neighbours 1 La at 3.21 Å, 4 Ba at 3.39–4.55 Å
I ×2 at 0.1479 0.0064 0.6289; neighbours 2 La at 3.25–3.27 Å, 2 Ba at 3.68–3.95 Å
I ×2 at 0.0597 0.0726 0.8703; neighbours 1 La at 3.40 Å, 3 Ba at 3.58–3.84 Å
I ×2 at 0.6588 0.1753 0.6279; neighbours 2 La at 3.26–3.35 Å, 2 Ba at 3.72–3.93 Å
I ×2 at 0.4359 0.1713 0.7302; neighbours 2 La at 3.46–3.53 Å, 1 Ba at 3.83 Å
I ×2 at 0.8080 0.2214 0.4772; neighbours 1 La at 3.38 Å, 3 Ba at 3.62–3.67 Å
I ×2 at 0.5702 0.1220 0.3398; neighbours 1 La at 3.21 Å, 3 Ba at 3.46–3.76 Å
I ×2 at 0.4883 0.1231 0.4781; neighbours 2 La at 3.36–3.48 Å, 2 Ba at 3.43–3.56 Å
I ×2 at 0.1633 0.0418 0.4797; neighbours 1 La at 3.45 Å, 3 Ba at 3.54–3.80 Å
I ×2 at 0.3588 0.2938 0.8757; neighbours 2 La at 3.25–3.30 Å, 1 Ba at 3.58 Å
I ×2 at 0.8854 0.1819 0.0597; neighbours 4 Ba at 3.49–3.61 Å
I ×2 at 0.8253 0.4539 0.8570; neighbours 2 La at 3.29–3.33 Å, 2 Ba at 3.78–3.98 Å
I ×2 at 0.5511 0.1068 0.0716; neighbours 4 Ba at 3.35–3.59 Å
I ×2 at 0.9523 0.4301 0.6261; neighbours 1 La at 3.23 Å, 3 Ba at 3.66–3.72 Å
I ×2 at 0.2407 0.0394 0.0922; neighbours 4 Ba at 3.53–3.65 Å
I ×2 at 0.4005 0.3054 0.5853; neighbours 2 La at 3.27–3.31 Å, 2 Ba at 3.81–3.86 Å
I ×2 at 0.9798 0.3748 0.2267; neighbours 1 La at 3.31 Å, 3 Ba at 3.40–3.66 Å
I ×2 at 0.3508 0.2142 0.2568; neighbours 1 La at 3.25 Å, 3 Ba at 3.42–3.54 Å
I ×2 at 0.6610 0.3227 0.2419; neighbours 1 La at 3.33 Å, 3 Ba at 3.45–3.65 Å
I ×2 at 0.0464 0.1212 0.2810; neighbours 1 La at 3.43 Å, 3 Ba at 3.53–3.77 Å
I ×2 at 0.2498 0.3546 0.7072; neighbours 2 La at 3.19–3.28 Å, 1 Ba at 3.64 Å
I ×2 at 0.7064 0.4969 0.6925; neighbours 2 La at 3.29 Å, 2 Ba at 3.64–4.25 Å
I ×2 at 0.0812 0.3543 0.8234; neighbours 2 La at 3.27–3.67 Å, 2 Ba at 3.50–3.69 Å
I ×2 at 0.7489 0.4621 0.4075; neighbours 1 La at 3.26 Å, 3 Ba at 3.64–3.69 Å
I ×2 at 0.5662 0.5529 0.8208; neighbours 2 La at 3.19–3.34 Å, 1 Ba at 3.81 Å
I ×2 at 0.4389 0.3793 0.4224; neighbours 1 La at 3.31 Å, 3 Ba at 3.61–3.75 Å
I ×2 at 0.8021 0.7157 0.9741; neighbours 1 La at 3.26 Å, 3 Ba at 3.61–3.80 Å
I ×2 at 0.4712 0.6110 0.9634; neighbours 2 La at 3.29–3.38 Å, 2 Ba at 3.54–3.80 Å
I ×2 at 0.1190 0.3274 0.4390; neighbours 3 Ba at 3.45–3.49 Å
I ×2 at 0.1438 0.5331 0.9827; neighbours 1 La at 3.32 Å, 3 Ba at 3.38–3.67 Å
Volume 1859.0 Å³ per formula unit, formation energy -2094 kcal/mol